## Crystal structures (calculated, ±5 kJ/mol per atom)

Y2Pt
Space group Pnma (No. 62), 12 atoms in the conventional cell
Cell: a = 7.101 Å, b = 4.756 Å, c = 8.733 Å
Y ×4 at 0.3564 0.2500 0.4192; neighbours 4 Pt at 2.85–2.95 Å, 10 Y at 3.40–4.62 Å
Y ×4 at 0.4879 0.2500 0.8323; neighbours 5 Pt at 2.82–3.60 Å, 10 Y at 3.40–3.83 Å
Pt ×4 at 0.7580 0.2500 0.4041; neighbours 9 Y at 2.82–3.60 Å
Volume 73.7 Å³ per formula unit, formation energy -262 kJ/mol

HgC2Te2N2F16
Space group Pbca (No. 61), 92 atoms in the conventional cell
Cell: a = 9.548 Å, b = 12.701 Å, c = 10.500 Å
Hg ×4 at 0.0000 0.0000 0.0000; neighbours 2 N at 2.02 Å
Te ×8 at 0.7685 0.6958 0.4204; neighbours 5 F at 1.83 Å, 1 N at 1.93 Å
C ×8 at 0.1501 0.4787 0.7455; neighbours 3 F at 1.33 Å, 1 N at 1.41 Å
N ×8 at 0.8701 0.5703 0.3736; neighbours 1 C at 1.41 Å, 1 Te at 1.93 Å, 1 Hg at 2.02 Å
F ×8 at 0.6664 0.7025 0.2728; neighbours 1 Te at 1.83 Å
F ×8 at 0.3973 0.7134 0.6474; neighbours 1 Te at 1.83 Å
F ×8 at 0.3825 0.5831 0.3435; neighbours 1 C at 1.33 Å
F ×8 at 0.6348 0.3041 0.0722; neighbours 1 Te at 1.84 Å
F ×8 at 0.7830 0.5102 0.7354; neighbours 1 C at 1.35 Å
F ×8 at 0.6260 0.8771 0.9972; neighbours 1 Te at 1.83 Å
F ×8 at 0.4305 0.4359 0.2508; neighbours 1 C at 1.33 Å
F ×8 at 0.6768 0.8150 0.4758; neighbours 1 Te at 1.84 Å
Volume 318.3 Å³ per formula unit, formation energy -3535 kJ/mol